Relaxed crystal structures (calculated, from a machine-learned potential, ±0.05 eV/atom)

WTeSe
Space group P3m1 (No. 156), 12 atoms in the conventional cell
Cell: a = 3.390 Å, c = 36.367 Å
Te ×1 at 0.6667 0.3333 0.7104; neighbours 3 W at 2.69 Å
Te ×1 at 0.0000 0.0000 0.4125; neighbours 3 W at 2.70 Å
Te ×1 at 0.0000 0.0000 0.5146; neighbours 3 W at 2.70 Å
Te ×1 at 0.6667 0.3333 0.6084; neighbours 3 W at 2.70 Å
W ×1 at 0.6667 0.3333 0.1020; neighbours 6 Se at 2.55 Å
W ×1 at 0.6667 0.3333 0.4636; neighbours 6 Te at 2.70 Å, 6 W at 3.39 Å
W ×1 at 0.0000 0.0000 0.2778; neighbours 6 Se at 2.55 Å
W ×1 at 0.0000 0.0000 0.6595; neighbours 6 Te at 2.69 Å, 6 W at 3.39 Å
Se ×1 at 0.6667 0.3333 0.3227; neighbours 3 W at 2.55 Å
Se ×1 at 0.0000 0.0000 0.0572; neighbours 3 W at 2.55 Å
Se ×1 at 0.0000 0.0000 0.1470; neighbours 3 W at 2.55 Å
Se ×1 at 0.6667 0.3333 0.2329; neighbours 3 W at 2.55 Å
Volume 90.5 Å³ per formula unit, formation energy -0.331 eV/atom

MgMnSb4O12
Space group P1 (No. 1), 18 atoms in the conventional cell
Cell: a = 5.188 Å, b = 5.423 Å, c = 7.466 Å, α = 87.42 °, β = 90.00 °, γ = 89.97 °
Mg ×1 at 0.0005 0.5741 0.7751; neighbours 6 O at 2.00–2.22 Å
Mn ×1 at 0.9950 0.5464 0.2628; neighbours 6 O at 2.05–2.42 Å
Sb ×1 at 0.9979 0.9998 0.9885; neighbours 6 O at 1.93–2.03 Å
Sb ×1 at 0.5027 0.4717 0.4951; neighbours 6 O at 1.94–2.00 Å
Sb ×1 at 0.0054 0.9890 0.4895; neighbours 6 O at 1.93–2.04 Å
Sb ×1 at 0.4979 0.4788 0.9903; neighbours 6 O at 1.94–1.99 Å
O ×1 at 0.7198 0.7592 0.4237; neighbours 2 Sb at 1.98–2.01 Å, 1 Mn at 2.22 Å
O ×1 at 0.8917 0.9491 0.7388; neighbours 2 Sb at 1.96–1.98 Å, 1 Mg at 2.12 Å
O ×1 at 0.6985 0.1857 0.0545; neighbours 2 Sb at 1.93 Å
O ×1 at 0.8114 0.2857 0.4288; neighbours 2 Sb at 1.93–1.97 Å, 1 Mn at 2.07 Å
O ×1 at 0.1834 0.3008 0.9218; neighbours 2 Sb at 1.94–1.98 Å, 1 Mg at 2.04 Å
O ×1 at 0.6332 0.4712 0.7416; neighbours 2 Sb at 1.96–1.99 Å, 1 Mg at 2.00 Å
O ×1 at 0.3816 0.4751 0.2406; neighbours 2 Sb at 1.96–2.00 Å, 1 Mn at 2.05 Å
O ×1 at 0.8132 0.6714 0.0293; neighbours 2 Sb at 1.97–2.03 Å, 1 Mn at 2.07 Å, 1 Mg at 2.22 Å
O ×1 at 0.1866 0.6603 0.5422; neighbours 2 Sb at 1.97–2.04 Å, 1 Mg at 2.03 Å, 1 Mn at 2.42 Å
O ×1 at 0.2804 0.7653 0.9216; neighbours 2 Sb at 1.97–2.02 Å, 1 Mg at 2.12 Å
O ×1 at 0.1123 0.9555 0.2372; neighbours 2 Sb at 1.95–1.98 Å, 1 Mn at 2.30 Å
O ×1 at 0.3064 0.1749 0.5518; neighbours 2 Sb at 1.93 Å
Volume 209.8 Å³ per formula unit, formation energy -1.787 eV/atom

TmScPd2
Space group Fm-3m (No. 225), 16 atoms in the conventional cell
Cell: a = 6.707 Å
Tm ×4 at 0.5000 0.5000 0.0000; neighbours 8 Pd at 2.90 Å, 6 Sc at 3.35 Å, 12 Tm at 4.74 Å
Sc ×4 at 0.5000 0.5000 0.5000; neighbours 8 Pd at 2.90 Å, 6 Tm at 3.35 Å
Pd ×8 at 0.2500 0.7500 0.7500; neighbours 4 Tm at 2.90 Å, 4 Sc at 2.90 Å, 6 Pd at 3.35 Å
Volume 75.4 Å³ per formula unit, formation energy -0.915 eV/atom

MoO2
Space group P1 (No. 1), 48 atoms in the conventional cell
Cell: a = 5.609 Å, b = 5.636 Å, c = 19.486 Å, α = 89.02 °, β = 89.92 °, γ = 60.25 °
Mo ×1 at 0.7742 0.4921 0.8738; neighbours 6 O at 1.93–2.06 Å, 2 Mo at 2.58–2.62 Å
Mo ×1 at 0.9971 0.5116 0.7596; neighbours 6 O at 1.95–2.13 Å, 3 Mo at 2.58–2.66 Å
Mo ×1 at 0.2407 0.4918 0.8735; neighbours 6 O at 1.92–2.06 Å, 2 Mo at 2.58–2.62 Å
Mo ×1 at 0.2815 0.9790 0.4991; neighbours 6 O at 1.97–2.05 Å, 1 Mo at 2.51 Å
Mo ×1 at 0.2782 0.4848 0.6206; neighbours 6 O at 1.97–2.06 Å, 1 Mo at 2.52 Å
Mo ×1 at 0.2688 0.9721 0.7472; neighbours 6 O at 1.94–2.08 Å, 1 Mo at 2.66 Å
Mo ×1 at 0.7735 0.9982 0.2505; neighbours 6 O at 1.97–2.08 Å, 1 Mo at 2.52 Å
Mo ×1 at 0.7372 0.4657 0.6236; neighbours 6 O at 1.92–2.12 Å, 1 Mo at 2.52 Å
Mo ×1 at 0.7752 0.4879 0.3755; neighbours 6 O at 1.97–2.06 Å, 1 Mo at 2.54 Å
Mo ×1 at 0.7304 0.9773 0.4991; neighbours 6 O at 1.92–2.12 Å, 1 Mo at 2.51 Å
Mo ×1 at 0.2271 0.4890 0.3752; neighbours 6 O at 1.92–2.11 Å, 1 Mo at 2.54 Å
Mo ×1 at 0.7248 0.5153 0.1261; neighbours 6 O at 1.94–2.11 Å, 2 Mo at 2.56–2.62 Å
Mo ×1 at 0.2695 0.4930 0.1285; neighbours 6 O at 1.88–2.09 Å, 2 Mo at 2.61 Å
Mo ×1 at 0.2222 0.9995 0.2518; neighbours 6 O at 1.91–2.11 Å, 1 Mo at 2.52 Å
Mo ×1 at 0.4783 0.5416 0.0131; neighbours 6 O at 1.94–2.09 Å, 3 Mo at 2.56–2.72 Å
Mo ×1 at 0.7610 0.9900 0.9979; neighbours 6 O at 1.95–2.08 Å, 1 Mo at 2.72 Å
O ×1 at 0.3862 0.2782 0.9630; neighbours 3 Mo at 2.02–2.06 Å
O ×1 at 0.6086 0.2886 0.8395; neighbours 2 Mo at 1.92 Å
O ×1 at 0.8418 0.2797 0.9629; neighbours 3 Mo at 2.01–2.09 Å
O ×1 at 0.3945 0.7164 0.9177; neighbours 3 Mo at 2.03–2.06 Å
O ×1 at 0.1492 0.2080 0.8348; neighbours 4 Mo at 2.06–2.08 Å
O ×1 at 0.8986 0.2435 0.7071; neighbours 3 Mo at 1.96–2.13 Å
O ×1 at 0.6242 0.7491 0.7916; neighbours 3 Mo at 1.94–2.02 Å
O ×1 at 0.1253 0.2598 0.5755; neighbours 3 Mo at 2.05–2.12 Å
O ×1 at 0.3515 0.2512 0.7051; neighbours 3 Mo at 2.00–2.09 Å
O ×1 at 0.8829 0.7421 0.9202; neighbours 3 Mo at 1.96–2.02 Å
O ×1 at 0.9018 0.6888 0.6645; neighbours 3 Mo at 2.03–2.06 Å
O ×1 at 0.1330 0.7489 0.7915; neighbours 3 Mo at 1.95–2.02 Å
O ×1 at 0.3876 0.2137 0.4471; neighbours 3 Mo at 1.93–1.98 Å
O ×1 at 0.6222 0.2371 0.5736; neighbours 3 Mo at 1.95–1.97 Å
O ×1 at 0.1194 0.7663 0.5463; neighbours 3 Mo at 1.98–2.10 Å
O ×1 at 0.6133 0.2841 0.3277; neighbours 3 Mo at 2.02–2.11 Å
O ×1 at 0.9092 0.1913 0.4510; neighbours 3 Mo at 2.04–2.12 Å
O ×1 at 0.3876 0.7221 0.6714; neighbours 3 Mo at 1.94–2.01 Å
O ×1 at 0.4085 0.6930 0.4240; neighbours 3 Mo at 2.03–2.11 Å
O ×1 at 0.6258 0.7336 0.5503; neighbours 3 Mo at 1.92–1.99 Å
O ×1 at 0.1134 0.2598 0.3235; neighbours 3 Mo at 1.91–1.99 Å
O ×1 at 0.8730 0.2458 0.2024; neighbours 3 Mo at 1.97–1.99 Å
O ×1 at 0.6122 0.7868 0.3000; neighbours 3 Mo at 2.05–2.11 Å
O ×1 at 0.0934 0.3160 0.0896; neighbours 2 Mo at 1.88–1.94 Å
O ×1 at 0.3978 0.2110 0.2063; neighbours 3 Mo at 2.02–2.07 Å
O ×1 at 0.8866 0.7142 0.4278; neighbours 3 Mo at 1.92–1.99 Å
O ×1 at 0.8938 0.7291 0.1759; neighbours 3 Mo at 1.98–2.11 Å
O ×1 at 0.1137 0.7628 0.3036; neighbours 3 Mo at 1.92–1.98 Å
O ×1 at 0.6386 0.2327 0.0841; neighbours 4 Mo at 2.03–2.08 Å
O ×1 at 0.1089 0.7708 0.0462; neighbours 3 Mo at 1.94–2.09 Å
O ×1 at 0.3750 0.7375 0.1766; neighbours 3 Mo at 1.97–2.00 Å
O ×1 at 0.6186 0.7771 0.0442; neighbours 3 Mo at 1.95–2.03 Å
Volume 33.4 Å³ per formula unit, formation energy -1.918 eV/atom

LiCoFeO4
Space group P4_322 (No. 95), 28 atoms in the conventional cell
Cell: a = 5.689 Å, c = 8.024 Å
Li ×4 at 0.5000 0.7417 0.0000; neighbours 6 O at 1.98–2.06 Å
Fe ×4 at 0.7519 0.7519 0.6250; neighbours 4 O at 1.83–1.88 Å
Co ×4 at 0.7445 0.0000 0.2500; neighbours 6 O at 1.83–1.91 Å
O ×8 at 0.5217 0.7688 0.2559; neighbours 1 Co at 1.83 Å, 1 Fe at 1.83 Å, 2 Li at 1.98–2.06 Å
O ×8 at 0.7660 0.9833 0.0158; neighbours 1 Fe at 1.88 Å, 2 Co at 1.89–1.91 Å, 1 Li at 2.05 Å
Volume 64.9 Å³ per formula unit, formation energy -1.512 eV/atom

Zr5ZnPb3
Space group P6_3/mcm (No. 193), 18 atoms in the conventional cell
Cell: a = 8.683 Å, c = 5.899 Å
Zr ×4 at 0.6667 0.3333 0.5000; neighbours 8 Zr at 2.95–3.54 Å, 6 Pb at 3.08 Å
Zr ×6 at 0.0000 0.7334 0.7500; neighbours 2 Zn at 2.74 Å, 5 Pb at 2.96–3.12 Å, 10 Zr at 3.54–4.01 Å
Zn ×2 at 0.0000 0.0000 0.5000; neighbours 6 Zr at 2.74 Å, 2 Zn at 2.95 Å
Pb ×6 at 0.0000 0.3844 0.7500; neighbours 9 Zr at 2.96–3.12 Å, 2 Pb at 3.57 Å
Volume 192.6 Å³ per formula unit, formation energy -0.488 eV/atom

Pb11Si3O17
Space group P-1 (No. 2), 124 atoms in the conventional cell
Cell: a = 7.280 Å, b = 12.931 Å, c = 22.385 Å, α = 100.34 °, β = 99.27 °, γ = 92.59 °
Si: neighbours 4 O at 1.61–1.65 Å
Pb: neighbours 3 to 6 O at 2.16–3.08 Å
O: neighbours 0 to 4 Pb at 2.16–3.08 Å, 0 to 2 Si at 1.61–1.65 Å
Volume 510.0 Å³ per formula unit, formation energy -1.738 eV/atom

Ca4Ta2O9
Space group P-3c1 (No. 165), 30 atoms in the conventional cell
Cell: a = 5.611 Å, c = 14.700 Å
Ca ×4 at 0.3333 0.6667 0.0245; neighbours 6 O at 2.33–2.45 Å
Ca ×4 at 0.3333 0.6667 0.3051; neighbours 6 O at 2.25–2.38 Å
Ta ×4 at 0.0000 0.0000 0.1464; neighbours 6 O at 1.91–2.11 Å
O ×6 at 0.0000 0.7385 0.7500; neighbours 2 Ta at 2.11 Å, 2 Ca at 2.25 Å
O ×12 at 0.0406 0.7169 0.4110; neighbours 1 Ta at 1.91 Å, 3 Ca at 2.33–2.45 Å
Volume 200.4 Å³ per formula unit, formation energy -3.362 eV/atom